Polymorphs of RbMg6Nb (computed, ±1.2 kcal/mol)

1) P4/mmm, 204.2 Å³ per formula unit, relative energy 0.0 kcal/mol; a = 6.747 Å, c = 4.486 Å
   Rb (0.500, 0.500, 0.500): 12 Mg at 3.37–3.55 Å, 2 Rb at 4.49 Å, 4 Nb at 4.77 Å
   Mg (0.500, 0.000, 0.500): 8 Mg at 3.29 Å, 2 Rb at 3.37 Å, 2 Nb at 3.37 Å
   Mg (0.212, 0.788, 0.000): 6 Mg at 2.86–3.29 Å, 2 Nb at 3.02 Å, 2 Rb at 3.55 Å
   Nb (0.000, 0.000, 0.500): 12 Mg at 3.02–3.37 Å, 4 Rb at 4.77 Å

2) P-6m2, 192.4 Å³ per formula unit, relative energy 1.6 kcal/mol; a = 6.573 Å, c = 5.141 Å
   Rb (0.667, 0.333, 0.500): 12 Mg at 3.27–3.29 Å, 6 Nb at 4.58 Å, 2 Rb at 5.14 Å
   Mg (0.640, 0.820, 0.500): 6 Mg at 3.02–3.22 Å, 2 Nb at 3.11 Å, 2 Rb at 3.29 Å
   Mg (0.313, 0.156, 0.000): 8 Mg at 3.09–3.49 Å, 2 Rb at 3.27 Å, 2 Nb at 3.29 Å
   Nb (0.333, 0.667, 0.000): 12 Mg at 3.11–3.29 Å, 6 Rb at 4.58 Å


Crystal structures (±0.05 eV/atom)

RbNb6Se8
Space group P-3 (No. 147), 15 atoms in the conventional cell
Cell: a = 10.087 Å, c = 3.478 Å
Rb ×1 at 0.0000 0.0000 0.5000; neighbours 12 Se at 3.32–4.12 Å
Nb ×6 at 0.3811 0.8938 0.7482; neighbours 6 Se at 2.58–2.80 Å, 2 Nb at 2.86 Å
Se ×6 at 0.0616 0.7185 0.7538; neighbours 4 Nb at 2.58–2.80 Å, 2 Rb at 3.32–4.12 Å
Se ×2 at 0.6667 0.3333 0.7508; neighbours 6 Nb at 2.72 Å
Volume 306.5 Å³ per formula unit, formation energy -1.099 eV/atom

Li3Sn2P5O16
Space group P-1 (No. 2), 52 atoms in the conventional cell
Cell: a = 5.171 Å, b = 7.530 Å, c = 18.090 Å, α = 93.71 °, β = 91.60 °, γ = 94.11 °
Li ×2 at 0.1547 0.6322 0.5330; neighbours 4 O at 1.87–1.99 Å
Li ×2 at 0.1798 0.3789 0.0430; neighbours 5 O at 1.96–2.23 Å
Li ×2 at 0.4912 0.9839 0.2469; neighbours 4 O at 1.95–2.10 Å
Sn ×2 at 0.2417 0.8621 0.0773; neighbours 6 O at 2.30–2.89 Å
Sn ×2 at 0.2971 0.0736 0.5905; neighbours 4 O at 2.20–2.47 Å
P ×2 at 0.6821 0.1815 0.0982; neighbours 4 O at 1.50–1.63 Å
P ×2 at 0.0435 0.2401 0.7525; neighbours 4 O at 1.49–1.58 Å
P ×2 at 0.6872 0.7749 0.6048; neighbours 4 O at 1.50–1.63 Å
P ×2 at 0.2060 0.5735 0.3607; neighbours 4 O at 1.48–1.61 Å
P ×2 at 0.6682 0.5503 0.1196; neighbours 4 O at 1.49–1.58 Å
O ×2 at 0.4978 0.8011 0.9689; neighbours 1 P at 1.53 Å, 1 Li at 2.23 Å, 1 Sn at 2.43 Å
O ×2 at 0.1689 0.1020 0.7051; neighbours 1 P at 1.50 Å, 1 Li at 2.10 Å, 1 Sn at 2.20 Å
O ×2 at 0.5993 0.4108 0.9052; neighbours 1 P at 1.50 Å, 1 Li at 2.04 Å, 1 Sn at 2.30 Å
O ×2 at 0.0378 0.8183 0.9204; neighbours 1 P at 1.50 Å, 1 Li at 1.96 Å, 1 Sn at 2.89 Å
O ×2 at 0.0357 0.1795 0.4152; neighbours 1 P at 1.51 Å, 1 Li at 1.98 Å, 1 Sn at 2.47 Å
O ×2 at 0.5795 0.0274 0.1427; neighbours 1 P at 1.53 Å, 1 Li at 1.99 Å, 1 Sn at 2.32 Å
O ×2 at 0.2665 0.3213 0.8085; neighbours 2 P at 1.58 Å
O ×2 at 0.8103 0.1735 0.7913; neighbours 1 P at 1.49 Å, 1 Li at 1.97 Å, 1 Sn at 2.43 Å
O ×2 at 0.4308 0.0773 0.3473; neighbours 1 P at 1.54 Å, 1 Li at 1.95 Å, 1 Sn at 2.20 Å
O ×2 at 0.4229 0.7118 0.3559; neighbours 1 P at 1.48 Å, 1 Sn at 2.24 Å
O ×2 at 0.3011 0.3842 0.3386; neighbours 2 P at 1.57–1.63 Å
O ×2 at 0.5065 0.7120 0.5409; neighbours 1 P at 1.50 Å, 1 Li at 1.87 Å
O ×2 at 0.0084 0.5916 0.2914; neighbours 2 P at 1.57–1.61 Å
O ×2 at 0.0507 0.5736 0.4288; neighbours 1 P at 1.49 Å, 2 Li at 1.96–1.99 Å
O ×2 at 0.8741 0.5678 0.0642; neighbours 1 P at 1.49 Å, 2 Li at 2.02–2.23 Å, 1 Sn at 2.81 Å
O ×2 at 0.6534 0.3606 0.1525; neighbours 2 P at 1.58–1.63 Å
Volume 350.3 Å³ per formula unit, formation energy -2.374 eV/atom

NaBa4Fe10As10
Space group I4/m (No. 87), 50 atoms in the conventional cell
Cell: a = 8.722 Å, c = 13.039 Å
Ba ×8 at 0.1975 0.6079 0.0000; neighbours 8 As at 3.30–3.40 Å, 8 Fe at 3.77–3.83 Å, 1 Na at 3.83 Å, 3 Ba at 3.93–3.96 Å
Na ×2 at 0.5000 0.5000 0.5000; neighbours 8 As at 3.33 Å, 8 Fe at 3.80 Å, 4 Ba at 3.83 Å
Fe ×16 at 0.6004 0.3000 0.2496; neighbours 4 As at 2.38 Å, 4 Fe at 2.75 Å, 3 Ba at 3.77–3.83 Å, 1 Na at 3.80 Å
Fe ×4 at 0.0000 0.5000 0.2500; neighbours 4 As at 2.39 Å, 4 Fe at 2.76 Å, 4 Ba at 3.81 Å
As ×16 at 0.7992 0.4011 0.3557; neighbours 4 Fe at 2.38 Å, 3 Ba at 3.30–3.40 Å, 1 Na at 3.33 Å
As ×4 at 0.0000 0.0000 0.3561; neighbours 4 Fe at 2.39 Å, 4 Ba at 3.37 Å
Volume 495.9 Å³ per formula unit, formation energy -0.558 eV/atom

TbReB4
Space group Pbam (No. 55), 24 atoms in the conventional cell
Cell: a = 5.967 Å, b = 11.536 Å, c = 3.590 Å
Tb ×4 at 0.1263 0.8496 0.5000; neighbours 14 B at 2.65–2.79 Å, 4 Re at 3.03–3.11 Å, 5 Tb at 3.59–3.78 Å
Re ×4 at 0.1327 0.5869 0.5000; neighbours 10 B at 2.31–2.37 Å, 3 Re at 2.55–3.59 Å, 4 Tb at 3.03–3.11 Å
B ×4 at 0.2861 0.6850 0.0000; neighbours 3 B at 1.82–1.85 Å, 2 Re at 2.31 Å, 4 Tb at 2.74–2.78 Å
B ×4 at 0.3637 0.5314 0.0000; neighbours 3 B at 1.75–1.83 Å, 2 Re at 2.35 Å, 4 Tb at 2.75 Å
B ×4 at 0.3862 0.9527 0.0000; neighbours 3 B at 1.74 Å, 4 Re at 2.37 Å, 2 Tb at 2.65 Å
B ×4 at 0.4760 0.8080 0.0000; neighbours 3 B at 1.75–1.85 Å, 2 Re at 2.36 Å, 4 Tb at 2.71–2.79 Å
Volume 61.8 Å³ per formula unit, formation energy -0.617 eV/atom


Polymorphs of RbMgNbO3 (±7 meV/atom)

a) R3m, 135.5 Å³ per formula unit, relative energy 0 meV/atom
   Rb: 9 O at 3.21–3.40 Å
   Mg: 3 O at 1.94 Å
   Nb: 3 O at 1.83 Å
   O: 1 Nb at 1.83 Å, 1 Mg at 1.94 Å, 3 Rb at 3.21–3.40 Å
b) I4mm, 119.7 Å³ per formula unit, relative energy 38 meV/atom
   Rb: 4 O at 2.98 Å
   Mg: 4 O at 2.07 Å
   Nb: 5 O at 1.78–2.07 Å
   O: 2 Nb at 2.07 Å, 2 Mg at 2.07 Å
   O: 1 Nb at 1.78 Å, 4 Rb at 2.98 Å


Polymorphs of Rb2MgLaNb2O8 (±9 kJ/mol)

a) Pm, 215.7 Å³ per formula unit, relative energy 0.0 kJ/mol
   Rb: 6 to 9 O at 2.72–3.51 Å
   La: 12 O at 2.61–2.86 Å
   Mg: 4 O at 1.84–2.53 Å
   Nb: 6 O at 1.81–2.15 Å
   O: 0 to 2 Mg at 1.84–2.53 Å, 0 to 5 Rb at 2.72–3.51 Å, 0 to 2 Nb at 1.81–2.15 Å, 0 to 4 La at 2.61–2.86 Å
b) Pmmm, 251.9 Å³ per formula unit, relative energy 56.0 kJ/mol
   Rb: 8 O at 2.87–3.59 Å
   La: 12 O at 2.65–2.76 Å
   Mg: 2 O at 1.92 Å
   Nb: 6 O at 1.81–2.18 Å
   O: 0 to 2 Mg at 1.92 Å, 0 to 2 Nb at 1.81–2.18 Å, 0 to 4 Rb at 2.87–3.59 Å, 0 to 4 La at 2.65–2.76 Å